Crystal structures (calculated, machine-learned potential, ±1.2 kcal/mol per atom)

### K2ZnN12
Space group Pbca (No. 61), 120 atoms in the conventional cell
Cell: a = 11.316 Å, b = 14.105 Å, c = 11.468 Å
K ×8 at 0.2567 0.8929 0.4205; neighbours 12 N at 2.77–3.59 Å
K ×8 at 0.3001 0.6582 0.2521; neighbours 10 N at 2.78–3.58 Å
Zn ×8 at 0.2505 0.6130 0.5747; neighbours 4 N at 1.99–2.01 Å
N ×8 at 0.9576 0.7888 0.4867; neighbours 2 N at 1.15–1.20 Å, 2 K at 3.56–3.59 Å
N ×8 at 0.9406 0.2095 0.5115; neighbours 1 N at 1.15 Å, 1 K at 2.77 Å
N ×8 at 0.1598 0.8323 0.2080; neighbours 1 N at 1.20 Å, 1 Zn at 2.00 Å, 2 K at 2.81–2.97 Å
N ×8 at 0.5474 0.1776 0.7187; neighbours 1 N at 1.16 Å, 2 K at 2.91 Å
N ×8 at 0.8405 0.0788 0.0700; neighbours 1 N at 1.20 Å, 1 Zn at 2.01 Å, 2 K at 2.79–2.82 Å
N ×8 at 0.0618 0.5124 0.1320; neighbours 2 N at 1.15–1.20 Å, 1 K at 3.54 Å
N ×8 at 0.5475 0.0822 0.4140; neighbours 1 N at 1.15 Å, 2 K at 2.78–2.94 Å
N ×8 at 0.4460 0.0813 0.4237; neighbours 2 N at 1.15–1.20 Å, 2 K at 3.41–3.58 Å
N ×8 at 0.8324 0.4941 0.8731; neighbours 1 N at 1.20 Å, 1 Zn at 2.01 Å, 2 K at 2.94–2.99 Å
N ×8 at 0.5542 0.8281 0.2888; neighbours 2 N at 1.16–1.20 Å, 1 K at 3.44 Å
N ×8 at 0.4607 0.9776 0.8620; neighbours 1 N at 1.15 Å, 2 K at 2.93–3.14 Å
N ×8 at 0.3516 0.7169 0.5126; neighbours 1 N at 1.20 Å, 1 Zn at 1.99 Å, 3 K at 2.90–3.31 Å
Volume 228.8 Å³ per formula unit, formation energy 80 kcal/mol

### KNa2
Space group P6_3/mmc (No. 194), 12 atoms in the conventional cell
Cell: a = 7.354 Å, c = 12.048 Å
K ×4 at 0.6667 0.3333 0.9375; neighbours 12 Na at 4.31 Å, 4 K at 4.50 Å
Na ×6 at 0.3360 0.1680 0.2500; neighbours 6 Na at 3.65–3.71 Å, 6 K at 4.31 Å
Na ×2 at 0.0000 0.0000 0.0000; neighbours 6 Na at 3.69 Å, 6 K at 4.31 Å
Volume 141.1 Å³ per formula unit, formation energy 0 kcal/mol

### KNaNdNbO5
Space group P4/nmm (No. 129), 18 atoms in the conventional cell, origin choice 2
Cell: a = 5.698 Å, c = 8.198 Å
K ×2 at 0.2500 0.7500 0.0000; neighbours 12 O at 2.86–3.37 Å
Na ×2 at 0.2500 0.2500 0.7584; neighbours 5 O at 2.26–2.29 Å
Nd ×2 at 0.2500 0.7500 0.5000; neighbours 8 O at 2.46 Å
Nb ×2 at 0.2500 0.2500 0.2575; neighbours 5 O at 1.83–1.95 Å
O ×8 at 0.9808 0.9808 0.6709; neighbours 1 Nb at 1.95 Å, 1 Na at 2.29 Å, 2 Nd at 2.46 Å, 2 K at 3.37 Å
O ×2 at 0.7500 0.7500 0.9659; neighbours 1 Nb at 1.83 Å, 1 Na at 2.26 Å, 4 K at 2.86 Å
Volume 133.1 Å³ per formula unit, formation energy -609 kcal/mol

### K4NaNb5O15
Space group P1 (No. 1), 50 atoms in the conventional cell
Cell: a = 3.995 Å, b = 5.639 Å, c = 28.292 Å, α = 89.91 °, β = 89.66 °, γ = 89.99 °
K ×1 at 0.0084 0.5005 0.4027; neighbours 12 O at 2.74–2.98 Å
K ×1 at 0.0063 0.4990 0.6036; neighbours 12 O at 2.74–2.94 Å
K ×1 at 0.0046 0.4980 0.8046; neighbours 12 O at 2.74–2.94 Å
K ×1 at 0.0064 0.9995 0.1035; neighbours 12 O at 2.72–2.95 Å
K ×1 at 0.0092 0.0009 0.3026; neighbours 12 O at 2.73–2.96 Å
K ×1 at 0.0074 0.9998 0.5032; neighbours 12 O at 2.74–2.94 Å
K ×1 at 0.0054 0.9983 0.7041; neighbours 12 O at 2.74–2.94 Å
K ×1 at 0.0039 0.9978 0.9046; neighbours 12 O at 2.72–2.93 Å
Na ×1 at 0.0412 0.5015 0.0095; neighbours 9 O at 2.53–2.86 Å
Na ×1 at 0.0440 0.5028 0.2083; neighbours 9 O at 2.53–2.86 Å
Nb ×1 at 0.5213 0.9997 0.0067; neighbours 6 O at 1.86–2.14 Å
Nb ×1 at 0.5244 0.0011 0.2052; neighbours 6 O at 1.86–2.14 Å
Nb ×1 at 0.5214 0.0006 0.4055; neighbours 6 O at 1.88–2.15 Å
Nb ×1 at 0.5195 0.9991 0.6064; neighbours 6 O at 1.88–2.14 Å
Nb ×1 at 0.5174 0.9982 0.8074; neighbours 6 O at 1.87–2.14 Å
Nb ×1 at 0.5210 0.5000 0.1063; neighbours 6 O at 1.87–2.14 Å
Nb ×1 at 0.5226 0.5011 0.3047; neighbours 6 O at 1.88–2.13 Å
Nb ×1 at 0.5205 0.4999 0.5059; neighbours 6 O at 1.88–2.14 Å
Nb ×1 at 0.5186 0.4984 0.7069; neighbours 6 O at 1.88–2.14 Å
Nb ×1 at 0.5183 0.4983 0.9081; neighbours 6 O at 1.87–2.15 Å
O ×1 at 0.9873 0.4991 0.0990; neighbours 2 Nb at 1.87–2.14 Å, 1 Na at 2.54 Å, 2 K at 2.82 Å
O ×1 at 0.9912 0.5004 0.2975; neighbours 2 Nb at 1.88–2.13 Å, 1 Na at 2.53 Å, 3 K at 2.82–2.98 Å
O ×1 at 0.9897 0.4998 0.4997; neighbours 2 Nb at 1.88–2.13 Å, 4 K at 2.74–2.94 Å
O ×1 at 0.9877 0.4983 0.7006; neighbours 2 Nb at 1.88–2.13 Å, 4 K at 2.74–2.94 Å
O ×1 at 0.9851 0.4977 0.9018; neighbours 2 Nb at 1.87–2.14 Å, 3 K at 2.75–2.82 Å
O ×1 at 0.9867 0.9976 0.0013; neighbours 2 Nb at 1.86–2.14 Å, 2 K at 2.74–2.89 Å, 2 Na at 2.82–2.86 Å
O ×1 at 0.9898 0.9994 0.1999; neighbours 2 Nb at 1.86–2.14 Å, 2 K at 2.73–2.91 Å, 2 Na at 2.82–2.86 Å
O ×1 at 0.9907 0.0003 0.3992; neighbours 2 Nb at 1.88–2.13 Å, 4 K at 2.73–2.94 Å
O ×1 at 0.9887 0.9990 0.6002; neighbours 2 Nb at 1.88–2.13 Å, 4 K at 2.74–2.94 Å
O ×1 at 0.9868 0.9977 0.8011; neighbours 2 Nb at 1.88–2.13 Å, 4 K at 2.74–2.93 Å
O ×1 at 0.4843 0.7468 0.0501; neighbours 2 Nb at 1.89–2.12 Å, 2 Na at 2.53–2.86 Å, 2 K at 2.82–2.95 Å
O ×1 at 0.4876 0.7485 0.2486; neighbours 2 Nb at 1.88–2.12 Å, 2 Na at 2.53–2.85 Å, 2 K at 2.82–2.96 Å
O ×1 at 0.4921 0.7512 0.4493; neighbours 2 Nb at 1.88–2.14 Å, 4 K at 2.74–2.93 Å
O ×1 at 0.4901 0.7497 0.6503; neighbours 2 Nb at 1.88–2.14 Å, 4 K at 2.74–2.93 Å
O ×1 at 0.4881 0.7486 0.8513; neighbours 2 Nb at 1.88–2.14 Å, 4 K at 2.74–2.92 Å
O ×1 at 0.4870 0.7472 0.1502; neighbours 2 Nb at 1.87–2.12 Å, 2 K at 2.74–2.84 Å, 1 Na at 2.77 Å
O ×1 at 0.4936 0.7488 0.3489; neighbours 2 Nb at 1.88–2.15 Å, 4 K at 2.74–2.92 Å
O ×1 at 0.4912 0.7483 0.5498; neighbours 2 Nb at 1.88–2.14 Å, 4 K at 2.74–2.93 Å
O ×1 at 0.4893 0.7467 0.7508; neighbours 2 Nb at 1.88–2.14 Å, 4 K at 2.74–2.93 Å
O ×1 at 0.4838 0.7460 0.9516; neighbours 2 Nb at 1.87–2.12 Å, 2 K at 2.74–2.84 Å, 1 Na at 2.77 Å
O ×1 at 0.4853 0.2516 0.0498; neighbours 2 Nb at 1.88–2.13 Å, 2 Na at 2.54–2.86 Å, 2 K at 2.82–2.95 Å
O ×1 at 0.4884 0.2529 0.2484; neighbours 2 Nb at 1.88–2.13 Å, 2 Na at 2.54–2.86 Å, 2 K at 2.83–2.95 Å
O ×1 at 0.4922 0.2490 0.4493; neighbours 2 Nb at 1.88–2.14 Å, 4 K at 2.74–2.93 Å
O ×1 at 0.4902 0.2476 0.6502; neighbours 2 Nb at 1.88–2.14 Å, 4 K at 2.74–2.93 Å
O ×1 at 0.4884 0.2467 0.8511; neighbours 2 Nb at 1.87–2.15 Å, 4 K at 2.74–2.92 Å
O ×1 at 0.4862 0.2488 0.1497; neighbours 2 Nb at 1.88–2.11 Å, 2 K at 2.72–2.82 Å, 1 Na at 2.81 Å
O ×1 at 0.4932 0.2516 0.3488; neighbours 2 Nb at 1.88–2.14 Å, 4 K at 2.74–2.93 Å
O ×1 at 0.4911 0.2505 0.5498; neighbours 2 Nb at 1.88–2.14 Å, 4 K at 2.74–2.93 Å
O ×1 at 0.4891 0.2488 0.7507; neighbours 2 Nb at 1.88–2.14 Å, 4 K at 2.74–2.93 Å
O ×1 at 0.4832 0.2468 0.9512; neighbours 2 Nb at 1.87–2.10 Å, 2 K at 2.72–2.83 Å, 1 Na at 2.81 Å
Volume 318.7 Å³ per formula unit, formation energy -1585 kcal/mol

### KNaNb4O12
Space group Cm (No. 8), 36 atoms in the conventional cell
Cell: a = 7.875 Å, b = 8.123 Å, c = 7.803 Å, β = 90.85 °
K ×2 at 0.9945 0.0000 0.5003; neighbours 12 O at 2.71–2.95 Å
Na ×2 at 0.4834 0.0000 0.9759; neighbours 10 O at 2.49–3.02 Å
Nb ×4 at 0.7352 0.2334 0.7417; neighbours 6 O at 1.82–2.18 Å
Nb ×4 at 0.2389 0.7701 0.2368; neighbours 6 O at 1.84–2.20 Å
O ×4 at 0.5053 0.7475 0.7596; neighbours 2 Nb at 1.82–2.13 Å, 1 Na at 2.66 Å, 1 K at 2.85 Å
O ×4 at 0.5060 0.7402 0.2522; neighbours 2 Nb at 1.84–2.12 Å, 1 K at 2.75 Å, 1 Na at 3.02 Å
O ×2 at 0.7491 0.0000 0.7791; neighbours 2 Nb at 1.92 Å, 1 Na at 2.61 Å, 1 K at 2.93 Å
O ×2 at 0.7366 0.0000 0.2266; neighbours 2 Nb at 2.20 Å, 1 Na at 2.77 Å, 1 K at 2.92 Å
O ×2 at 0.2627 0.0000 0.7437; neighbours 2 Nb at 2.18 Å, 1 Na at 2.49 Å, 1 K at 2.82 Å
O ×2 at 0.2662 0.0000 0.2763; neighbours 2 Nb at 1.90 Å, 1 K at 2.78 Å, 1 Na at 2.92 Å
O ×4 at 0.7560 0.2408 0.5063; neighbours 2 Nb at 1.85–2.12 Å, 2 K at 2.71–2.95 Å
O ×4 at 0.2625 0.7818 0.0025; neighbours 2 Nb at 1.84–2.08 Å, 1 Na at 2.49 Å
Volume 249.5 Å³ per formula unit, formation energy -1008 kcal/mol

### KNaNb2O6
Space group Cm (No. 8), 20 atoms in the conventional cell
Cell: a = 8.069 Å, b = 7.817 Å, c = 3.987 Å, β = 90.49 °
K ×2 at 0.4979 0.0000 0.5040; neighbours 12 O at 2.64–2.94 Å
Na ×2 at 0.0271 0.0000 0.4735; neighbours 9 O at 2.51–3.02 Å
Nb ×4 at 0.7587 0.2477 0.9876; neighbours 6 O at 1.85–2.20 Å
O ×2 at 0.2232 0.5000 0.0263; neighbours 2 Nb at 1.96 Å, 2 K at 2.64–2.75 Å, 1 Na at 3.02 Å
O ×2 at 0.2442 0.0000 0.0276; neighbours 2 Nb at 1.98 Å, 2 Na at 2.51–2.81 Å, 2 K at 2.78–2.94 Å
O ×4 at 0.9869 0.2357 0.0190; neighbours 2 Nb at 1.85–2.20 Å, 2 Na at 2.60–2.87 Å, 2 K at 2.83–2.91 Å
O ×4 at 0.7366 0.2531 0.5208; neighbours 2 Nb at 1.87–2.14 Å, 1 Na at 2.57 Å, 2 K at 2.76–2.86 Å
Volume 125.7 Å³ per formula unit, formation energy -630 kcal/mol